# Relaxed crystal structures (calculated, ±0.07 eV per atom)

### Th4AlGe
Space group I422 (No. 97), 12 atoms in the conventional cell
Cell: a = 7.472 Å, c = 5.944 Å
Th ×8; neighbours 2 Ge at 3.18 Å, 2 Al at 3.18 Å, 11 Th at 3.39–3.97 Å
Al ×2; neighbours 2 Ge at 2.97 Å, 8 Th at 3.18 Å
Ge ×2; neighbours 2 Al at 2.97 Å, 8 Th at 3.18 Å
Volume 165.9 Å³ per formula unit, formation energy -3.05 eV per formula unit

---

### Na2Eu2Ti2O9
Space group Immm (No. 71), 30 atoms in the conventional cell
Cell: a = 3.667 Å, b = 3.676 Å, c = 28.479 Å
Na ×4; neighbours 6 O at 2.47–2.61 Å
Eu ×4; neighbours 9 O at 2.23–2.65 Å
Ti ×4; neighbours 6 O at 1.75–2.61 Å
O ×4; neighbours 1 Ti at 1.75 Å, 4 Na at 2.61 Å
O ×4; neighbours 5 Eu at 2.23–2.65 Å, 1 Ti at 2.61 Å
O ×4; neighbours 2 Ti at 1.91 Å, 2 Eu at 2.43 Å
O ×4; neighbours 2 Ti at 1.91 Å, 2 Eu at 2.42 Å
O ×2; neighbours 4 Na at 2.47 Å
Volume 191.9 Å³ per formula unit, formation energy -40.85 eV per formula unit

### PbThI12
Space group P1 (No. 1), 14 atoms in the conventional cell
Cell: a = 4.461 Å, b = 9.391 Å, c = 14.043 Å, α = 83.95 °, β = 81.61 °, γ = 88.86 °
Th ×1 at 0.8533 0.5438 0.7346; neighbours 8 I at 2.98–3.61 Å
Pb ×1 at 0.1447 0.9912 0.2438; neighbours 7 I at 3.11–3.46 Å
I ×1 at 0.8934 0.2504 0.6702; neighbours 1 Th at 2.98 Å
I ×1 at 0.8779 0.8553 0.6671; neighbours 1 Th at 2.98 Å
I ×1 at 0.2901 0.0023 0.8761; neighbours 1 I at 2.73 Å
I ×1 at 0.6959 0.1821 0.0941; neighbours 1 I at 2.82 Å, 2 Pb at 3.40–3.45 Å
I ×1 at 0.6898 0.8007 0.1300; neighbours 1 I at 3.06 Å, 2 Pb at 3.31–3.40 Å
I ×1 at 0.5623 0.9404 0.4033; neighbours 2 Pb at 3.11–3.18 Å, 1 I at 3.32 Å
I ×1 at 0.4247 0.5657 0.5790; neighbours 2 Th at 3.10 Å
I ×1 at 0.2854 0.7103 0.8907; neighbours 2 I at 2.73–3.20 Å, 2 Th at 3.55–3.61 Å
I ×1 at 0.2938 0.3733 0.8746; neighbours 1 I at 3.20 Å, 2 Th at 3.26 Å
I ×1 at 0.6800 0.4789 0.1122; neighbours 2 I at 2.82–3.06 Å
I ×1 at 0.0340 0.5365 0.3472; neighbours 1 I at 2.73 Å
I ×1 at 0.2768 0.2692 0.3749; neighbours 2 I at 2.73–3.32 Å, 1 Pb at 3.46 Å
Volume 578.8 Å³ per formula unit, formation energy -7.35 eV per formula unit

### Na5Bi2C4PO16
Space group P1 (No. 1), 112 atoms in the conventional cell
Cell: a = 9.490 Å, b = 10.124 Å, c = 17.654 Å, α = 91.49 °, β = 105.07 °, γ = 117.52 °
Na: neighbours 4 to 7 O at 2.16–3.04 Å
Bi: neighbours 6 to 8 O at 2.17–2.84 Å
P: neighbours 4 O at 1.52–1.56 Å
C: neighbours 3 O at 1.23–1.34 Å
O: neighbours 0 to 1 C at 1.23–1.34 Å, 0 to 4 Na at 2.16–3.04 Å, 0 to 2 Bi at 2.17–2.84 Å, 0 to 1 P at 1.52–1.56 Å
Volume 357.8 Å³ per formula unit, formation energy -50.35 eV per formula unit

### Mg6NiYO8
Space group P4/mmm (No. 123), 16 atoms in the conventional cell
Cell: a = 4.275 Å, c = 8.908 Å
Y ×1 at 0.5000 0.5000 0.0000; neighbours 6 O at 2.14–2.32 Å
Mg ×1 at 0.5000 0.5000 0.5000; neighbours 6 O at 2.14 Å
Mg ×1 at 0.0000 0.0000 0.5000; neighbours 6 O at 2.01–2.14 Å
Mg ×4 at 0.5000 0.0000 0.2655; neighbours 6 O at 2.09–2.37 Å
Ni ×1 at 0.0000 0.0000 0.0000; neighbours 4 O at 2.14 Å
O ×2 at 0.5000 0.5000 0.2599; neighbours 5 Mg at 2.14 Å, 1 Y at 2.32 Å
O ×2 at 0.0000 0.0000 0.2744; neighbours 5 Mg at 2.01–2.14 Å
O ×2 at 0.5000 0.0000 0.0000; neighbours 2 Y at 2.14 Å, 2 Ni at 2.14 Å, 2 Mg at 2.37 Å
O ×2 at 0.5000 0.0000 0.5000; neighbours 6 Mg at 2.09–2.14 Å
Volume 162.8 Å³ per formula unit, formation energy -45.73 eV per formula unit

### BaTbMn2O6
Space group Cmmm (No. 65), 40 atoms in the conventional cell
Cell: a = 7.662 Å, b = 7.806 Å, c = 7.631 Å
Ba ×4 at 0.0000 0.7469 0.0000; neighbours 12 O at 2.64–3.08 Å
Tb ×4 at 0.0000 0.7385 0.5000; neighbours 12 O at 2.39–3.10 Å
Mn ×8 at 0.2498 0.0000 0.2572; neighbours 6 O at 1.90–1.97 Å
O ×8 at 0.7500 0.2500 0.2835; neighbours 2 Mn at 1.96 Å, 2 Tb at 2.53 Å, 2 Ba at 2.89 Å
O ×4 at 0.7709 0.0000 0.0000; neighbours 2 Mn at 1.97 Å, 4 Ba at 2.64–2.83 Å
O ×4 at 0.6948 0.0000 0.5000; neighbours 2 Mn at 1.90 Å, 4 Tb at 2.39–3.10 Å
O ×4 at 0.0000 0.0000 0.3098; neighbours 2 Mn at 1.96 Å, 2 Tb at 2.50 Å, 2 Ba at 3.08 Å
O ×4 at 0.5000 0.0000 0.7613; neighbours 2 Mn at 1.92 Å, 2 Ba at 2.65 Å, 2 Tb at 2.73 Å
Volume 114.1 Å³ per formula unit, formation energy -27.45 eV per formula unit

### Mg2Pb
Space group Pnma (No. 62), 12 atoms in the conventional cell
Cell: a = 7.547 Å, b = 4.473 Å, c = 8.578 Å
Mg ×4 at 0.0392 0.2500 0.3309; neighbours 5 Pb at 3.00–3.26 Å, 5 Mg at 3.39–3.50 Å
Mg ×4 at 0.1329 0.2500 0.9438; neighbours 4 Pb at 2.82–2.99 Å, 7 Mg at 3.16–3.50 Å
Pb ×4 at 0.2461 0.2500 0.6300; neighbours 9 Mg at 2.82–3.26 Å
Volume 72.4 Å³ per formula unit, formation energy -0.40 eV per formula unit

### Mg3B7BrO13
Space group F-43c (No. 219), 192 atoms in the conventional cell
Cell: a = 12.021 Å
Mg ×24 at 0.0000 0.2500 0.7500; neighbours 4 O at 2.02 Å, 2 Br at 3.01 Å
B ×32 at 0.0800 0.5800 0.0800; neighbours 4 O at 1.43–1.67 Å
B ×24 at 0.7500 0.0000 0.0000; neighbours 4 O at 1.46 Å
Br ×8 at 0.2500 0.7500 0.2500; neighbours 6 Mg at 3.01 Å
O ×96 at 0.0194 0.0980 0.6805; neighbours 2 B at 1.43–1.46 Å, 1 Mg at 2.02 Å
O ×8 at 0.5000 0.0000 0.0000; neighbours 4 B at 1.67 Å
Volume 217.1 Å³ per formula unit, formation energy -68.19 eV per formula unit

### Zn4UH6P2O15
Space group Pbcn (No. 60), 112 atoms in the conventional cell
Cell: a = 8.802 Å, b = 6.528 Å, c = 19.774 Å
U ×4 at 0.0000 0.6585 0.7500; neighbours 7 O at 1.80–2.45 Å
Zn ×8 at 0.0475 0.3591 0.9167; neighbours 5 O at 1.99–2.16 Å
Zn ×8 at 0.7585 0.1029 0.9458; neighbours 5 O at 1.91–2.28 Å
P ×8 at 0.9166 0.1537 0.0806; neighbours 4 O at 1.52–1.56 Å
H ×8 at 0.1922 0.3680 0.8148; neighbours 1 O at 0.97 Å
H ×8 at 0.7132 0.8523 0.8560; neighbours 1 O at 0.97 Å
H ×8 at 0.9623 0.1266 0.7154; neighbours 1 O at 0.97 Å
O ×8 at 0.7603 0.1324 0.0439; neighbours 1 P at 1.56 Å, 2 Zn at 1.95–2.03 Å
O ×8 at 0.0040 0.3345 0.0486; neighbours 1 P at 1.54 Å, 2 Zn at 2.16–2.28 Å
O ×8 at 0.0052 0.9536 0.0720; neighbours 1 P at 1.53 Å, 2 Zn at 2.10–2.14 Å
O ×8 at 0.0824 0.3848 0.8179; neighbours 1 H at 0.97 Å, 1 Zn at 1.99 Å, 1 U at 2.35 Å
O ×8 at 0.8201 0.6563 0.7931; neighbours 1 U at 1.80 Å
O ×8 at 0.6865 0.8590 0.9034; neighbours 1 H at 0.97 Å, 3 Zn at 1.91–2.08 Å
O ×8 at 0.8820 0.1957 0.1548; neighbours 1 P at 1.52 Å, 1 U at 2.35 Å
O ×4 at 0.0000 0.0335 0.7500; neighbours 2 H at 0.97 Å, 1 U at 2.45 Å
Volume 284.1 Å³ per formula unit, formation energy -57.38 eV per formula unit

### Dy5B2O6F9
Space group C2/c (No. 15), 88 atoms in the conventional cell
Cell: a = 20.421 Å, b = 6.102 Å, c = 8.244 Å, β = 100.16 °
Dy ×8 at 0.3058 0.8812 0.6816; neighbours 5 F at 2.22–2.41 Å, 4 O at 2.33–2.56 Å
Dy ×8 at 0.3903 0.6105 0.0970; neighbours 6 F at 2.24–2.84 Å, 3 O at 2.32–2.44 Å
Dy ×4 at 0.5000 0.8950 0.7500; neighbours 5 F at 2.31–2.56 Å, 4 O at 2.33–2.36 Å
B ×8 at 0.3885 0.0969 0.9392; neighbours 3 O at 1.37–1.39 Å
O ×8 at 0.4088 0.2386 0.0663; neighbours 1 B at 1.37 Å, 3 Dy at 2.32–2.56 Å
O ×8 at 0.3412 0.9421 0.9622; neighbours 1 B at 1.39 Å, 3 Dy at 2.33–2.44 Å
O ×8 at 0.4067 0.8957 0.2862; neighbours 1 B at 1.38 Å, 3 Dy at 2.32–2.49 Å
F ×8 at 0.2892 0.5764 0.5199; neighbours 3 Dy at 2.28–2.35 Å
F ×8 at 0.3678 0.5772 0.8169; neighbours 3 Dy at 2.26–2.41 Å
F ×4 at 0.0000 0.0162 0.7500; neighbours 3 Dy at 2.31–2.49 Å
F ×8 at 0.2761 0.2267 0.7113; neighbours 3 Dy at 2.22–2.84 Å
F ×8 at 0.4685 0.8231 0.0193; neighbours 3 Dy at 2.24–2.56 Å
Volume 252.8 Å³ per formula unit, formation energy -87.09 eV per formula unit

# Mixtures of solids and their lowest-energy products at 0 K

3 ThI4 + 6 Mg ⟶ 4 MgI2 + 2 ThI2 + Mg2Th   -196 ± 40 kJ/mol
CoF2 + NiF2: no products of lower energy found
8 IrSe2 + 3 GeSe ⟶ 2 Ir3Se8 + Ir2Ge3Se3   -108 ± 90 kJ/mol
LuI3 + Rh: no products of lower energy found
Y2O3 + U: no products of lower energy found
2 H2O + U ⟶ 2 H2 + UO2   -444 ± 40 kJ/mol
2 RuBr3 + 3 Pb ⟶ 2 Ru + 3 PbBr2   -518 ± 20 kJ/mol
AlI3 + ZrI4: no products of lower energy found
SiBr4 + TmBr3: no products of lower energy found
Sb2Te3 + 6 Na ⟶ 2 Sb + 3 Na2Te   -909 ± 40 kJ/mol

ThI4 + Ti: no products of lower energy found

Gd2Te3 + Na2Te: no products of lower energy found

MnI2 + Sn: no products of lower energy found

ThI4 + 2 Ca → Th + 2 CaI2
Formation energies (kcal/mol): ThI4 -160.1; Ca 0.0; Th 0.0; CaI2 -128.4.
ΔE = 1×(0.0) + 2×(-128.4) − 1×(-160.1) − 2×(0.0) ≈ -97 ± 3 kcal/mol

MnO + Sc2O3: no products of lower energy found

Al2O3 + Gd2O3 → 2 GdAlO3
Formation energies (kcal/mol): Al2O3 -403; Gd2O3 -440; GdAlO3 -430.
ΔE = 2×(-430) − 1×(-403) − 1×(-440) = -17 ± 4 kcal/mol

ThI4 + Pb: no products of lower energy found
As2S3 + 3 Pd ⟶ PdS + 2 PdAsS   −2.41 ± 0.3 eV
Sm2O3 + Mo: no products of lower energy found
CrCl3 + Hg2Cl2: no products of lower energy found
HF + RuF3: no products of lower energy found
NiF2 + RuF3: no products of lower energy found
BaTe + W: no products of lower energy found
Tm2O3 + Lu2O3: no products of lower energy found
MnTe + Ho2Te3: no products of lower energy found
NbBr5 + ZnBr2: no products of lower energy found